Crystal structures (calculated, machine-learned potential, ±0.07 eV/atom)

### Li3Mn2P3O12
Space group P1 (No. 1), 80 atoms in the conventional cell
Cell: a = 9.527 Å, b = 9.570 Å, c = 9.794 Å, α = 84.70 °, β = 85.42 °, γ = 88.69 °
Li: neighbours 3 to 4 O at 1.83–2.41 Å
Mn: neighbours 6 O at 1.85–2.49 Å
P: neighbours 4 O at 1.49–1.60 Å
O: neighbours 1 P at 1.49–1.60 Å, 0 to 2 Li at 1.83–2.41 Å, 0 to 2 Mn at 1.85–2.49 Å
Volume 221.5 Å³ per formula unit, formation energy -2.451 eV/atom

### BaCr4O8
Space group P-31m (No. 162), 13 atoms in the conventional cell
Cell: a = 5.423 Å, c = 7.373 Å
Ba ×1 at 0.0000 0.0000 0.0000; neighbours 12 O at 2.91–3.13 Å
Cr ×4 at 0.3333 0.6667 0.7557; neighbours 4 O at 1.80 Å
O ×6 at 0.3521 0.3521 0.7013; neighbours 2 Cr at 1.80 Å, 1 Ba at 2.91 Å
O ×2 at 0.3333 0.6667 0.0000; neighbours 2 Cr at 1.80 Å, 3 Ba at 3.13 Å
Volume 187.8 Å³ per formula unit, formation energy -1.973 eV/atom
Same arrangement of atoms: BaFe4O8, BaNi4O8, BaCo4O8

### K2RuNBr5O
Space group Pnma (No. 62), 40 atoms in the conventional cell
Cell: a = 13.611 Å, b = 10.726 Å, c = 7.165 Å
K ×8 at 0.8567 0.9992 0.3490; neighbours 10 Br at 3.36–3.85 Å
Ru ×4 at 0.1077 0.2500 0.1770; neighbours 1 N at 1.73 Å, 5 Br at 2.51 Å
Br ×4 at 0.2238 0.2500 0.9032; neighbours 1 Ru at 2.52 Å, 4 K at 3.41–3.70 Å
Br ×4 at 0.2435 0.7500 0.8847; neighbours 1 Ru at 2.51 Å, 4 K at 3.45–3.63 Å
Br ×8 at 0.3890 0.5158 0.6851; neighbours 1 Ru at 2.51 Å, 4 K at 3.36–3.85 Å
Br ×4 at 0.4980 0.7500 0.9657; neighbours 1 Ru at 2.52 Å, 4 K at 3.44–3.55 Å
N ×4 at 0.5115 0.2500 0.4815; neighbours 1 O at 1.14 Å, 1 Ru at 1.73 Å
O ×4 at 0.9548 0.2500 0.9013; neighbours 1 N at 1.14 Å
Volume 261.5 Å³ per formula unit, formation energy -1.035 eV/atom

### Li4Fe3TeO8
Space group R-3m (No. 166), 48 atoms in the conventional cell
Cell: a = 6.110 Å, c = 14.295 Å
Li ×3 at 0.0000 0.0000 0.5000; neighbours 6 O at 2.32 Å
Li ×9 at 0.1667 0.3333 0.8333; neighbours 6 O at 2.10–2.24 Å
Fe ×9 at 0.8333 0.6667 0.6667; neighbours 6 O at 2.03–2.17 Å
Te ×3 at 0.3333 0.6667 0.6667; neighbours 6 O at 1.93 Å
O ×6 at 0.0000 0.0000 0.2631; neighbours 3 Fe at 2.03 Å, 3 Li at 2.24 Å
O ×18 at 0.1843 0.3686 0.5883; neighbours 1 Te at 1.93 Å, 3 Li at 2.10–2.32 Å, 2 Fe at 2.17 Å
Volume 154.1 Å³ per formula unit, formation energy -1.757 eV/atom
Same arrangement of atoms: Li4CrFe3O8, Li4Cu3CrO8, Li4TiV3O8, Li4Co3WO8

### Rb2CuMnF6
Space group I4/mmm (No. 139), 20 atoms in the conventional cell
Cell: a = 5.744 Å, c = 8.713 Å
Rb ×4 at 0.5000 0.0000 0.7500; neighbours 12 F at 2.87–2.98 Å
Mn ×2 at 0.5000 0.5000 0.5000; neighbours 6 F at 2.05–2.13 Å
Cu ×2 at 0.5000 0.5000 0.0000; neighbours 6 F at 1.93–2.30 Å
F ×4 at 0.5000 0.5000 0.7358; neighbours 1 Mn at 2.05 Å, 1 Cu at 2.30 Å, 4 Rb at 2.87 Å
F ×8 at 0.7377 0.7377 0.0000; neighbours 1 Cu at 1.93 Å, 1 Mn at 2.13 Å, 4 Rb at 2.98 Å
Volume 143.7 Å³ per formula unit, formation energy -2.730 eV/atom
Same arrangement of atoms: Rb2NaNbF6, Rb2LiNbF6, Cs2TlCuF6, Sr2MnSbO6

### Cs2UHO2F4
Space group P2_1/c (No. 14), 40 atoms in the conventional cell
Cell: a = 7.787 Å, b = 12.086 Å, c = 8.512 Å, β = 104.44 °
Cs ×4 at 0.1566 0.7300 0.1199; neighbours 6 F at 2.92–3.45 Å, 2 H at 2.99–3.08 Å, 2 O at 3.08–3.13 Å
Cs ×4 at 0.7290 0.9013 0.1616; neighbours 6 F at 2.87–3.53 Å, 4 O at 3.08–3.36 Å, 1 H at 3.11 Å
U ×4 at 0.7127 0.5496 0.1778; neighbours 2 O at 1.81 Å, 5 F at 2.18–2.38 Å
H ×4 at 0.5581 0.2490 0.0568; neighbours 3 Cs at 2.99–3.11 Å
O ×4 at 0.7734 0.6421 0.0338; neighbours 1 U at 1.81 Å, 3 Cs at 3.08–3.36 Å
O ×4 at 0.6525 0.0402 0.8270; neighbours 1 U at 1.82 Å, 3 Cs at 3.08–3.23 Å
F ×4 at 0.6052 0.6909 0.2817; neighbours 1 U at 2.18 Å, 3 Cs at 2.99–3.45 Å
F ×4 at 0.0930 0.9176 0.3396; neighbours 1 U at 2.23 Å, 3 Cs at 2.87–3.06 Å
F ×4 at 0.9568 0.6097 0.3521; neighbours 1 U at 2.22 Å, 4 Cs at 3.10–3.53 Å
F ×4 at 0.5980 0.0565 0.4386; neighbours 2 U at 2.38 Å, 2 Cs at 2.96–3.36 Å
Volume 194.0 Å³ per formula unit, formation energy -2.761 eV/atom

---

Lowest-energy products of mixtures of solids, 0 K

MnS + Rh2S3: no products of lower energy found
Dy2Se3 + Yb2Se3: no products of lower energy found
CdF2 + HoF3: no products of lower energy found

---

Crystal structures (±0.03 eV per atom)

MgMnS2
Space group R3m (No. 160), 12 atoms in the conventional cell
Cell: a = 3.618 Å, c = 18.875 Å
Mg ×3 at 0.6667 0.3333 0.1675; neighbours 6 S at 2.63–2.65 Å
Mn ×3 at 0.0000 0.0000 0.0023; neighbours 6 S at 2.58 Å
S ×3 at 0.3333 0.6667 0.0829; neighbours 3 Mn at 2.58 Å, 3 Mg at 2.63 Å
S ×3 at 0.3333 0.6667 0.2539; neighbours 3 Mn at 2.60 Å, 3 Mg at 2.65 Å
Volume 71.3 Å³ per formula unit, formation energy -5.22 eV per formula unit
Same arrangement of atoms: MgCoO2, LiZrS2

MgMn4S6
Space group R-3 (No. 148), 33 atoms in the conventional cell
Cell: a = 6.166 Å, c = 17.810 Å
Mg ×3 at 0.3333 0.6667 0.1667; neighbours 6 S at 2.53 Å
Mn ×6 at 0.0000 0.0000 0.3329; neighbours 6 S at 2.50–2.59 Å
Mn ×6 at 0.0000 0.0000 0.1581; neighbours 6 S at 2.46–2.55 Å
S ×18 at 0.9901 0.6553 0.0856; neighbours 4 Mn at 2.46–2.59 Å, 1 Mg at 2.53 Å
Volume 195.5 Å³ per formula unit, formation energy -11.41 eV per formula unit

---

Lowest-energy products of mixtures of solids, 0 K

MnS + Pm2S3: no products of lower energy found
BeS + Pm2S3: no products of lower energy found
4 BBr3 + 3 Th ⟶ 4 B + 3 ThBr4   -19.75 ± 0.4 eV
CsCl + SnCl2 ⟶ CsSnCl3   -0.30 ± 0.04 eV
CdBr2 + AuBr3: no products of lower energy found
SrS + Nd: no products of lower energy found

---

MnS + Tl2S: no products of lower energy found
ZrS2 + Mo: no products of lower energy found
Ho2Se3 + Tm2Se3: no products of lower energy found
CoS + 2 PuS2 ⟶ CoS2 + Pu2S3   -0.69 ± 0.18 eV

---

Polymorphs of Li2MnS2O8 (±8 kJ/mol)

a) Pbca, 148.2 Å³ per formula unit, relative energy 10.0 kJ/mol
   Li: 4 to 6 O at 1.95–2.26 Å
   Mn: 6 O at 2.09–2.22 Å
   S: 4 O at 1.46–1.48 Å
   O: 1 S at 1.46–1.48 Å, 0 to 1 Mn at 2.09–2.22 Å, 1 to 2 Li at 1.95–2.26 Å
b) P2_1/c, 154.4 Å³ per formula unit, relative energy 0.0 kJ/mol
   Li: 5 O at 1.91–2.30 Å
   Mn: 6 O at 2.12–2.22 Å
   S: 4 O at 1.46–1.48 Å
   O: 1 S at 1.46–1.48 Å, 1 to 2 Li at 1.91–2.30 Å, 0 to 1 Mn at 2.12–2.22 Å

---

Polymorphs of Mn2S3O12 (±3 kcal/mol)

1) P2_1/c, 199.5 Å³ per formula unit, relative energy 0.0 kcal/mol; a = 8.391 Å, b = 8.459 Å, c = 13.845 Å, β = 125.7 °
   Mn: 6 O at 1.87–2.24 Å
   S: 4 O at 1.44–1.49 Å
   O: 1 S at 1.44–1.49 Å, 1 Mn at 1.87–2.24 Å

2) R-3, 211.0 Å³ per formula unit, relative energy 8.9 kcal/mol; a = 7.989 Å, c = 22.899 Å
   Mn: 6 O at 1.86–2.14 Å
   S: 4 O at 1.44–1.52 Å
   O: 1 S at 1.44–1.52 Å, 1 Mn at 1.86–2.14 Å

3) C2/c, 198.2 Å³ per formula unit, relative energy 18.4 kcal/mol; a = 12.686 Å, b = 7.883 Å, c = 8.991 Å, β = 118.1 °
   Mn: 6 O at 1.89–2.40 Å
   S: 4 O at 1.41–1.52 Å
   O: 1 S at 1.41–1.52 Å, 0 to 2 Mn at 1.89–2.40 Å

---

Crystal structures (±0.03 eV/atom)

### MnSO5
Space group P-1 (No. 2), 14 atoms in the conventional cell
Cell: a = 4.973 Å, b = 5.317 Å, c = 6.702 Å, α = 106.36 °, β = 104.89 °, γ = 99.92 °
Mn ×1 at 0.5000 0.0000 0.5000; neighbours 6 O at 1.76–2.15 Å
Mn ×1 at 0.5000 0.0000 0.0000; neighbours 6 O at 1.82–1.92 Å
S ×2 at 0.1605 0.3240 0.2461; neighbours 4 O at 1.44–1.49 Å
O ×2 at 0.5917 0.9312 0.2575; neighbours 2 Mn at 1.76–1.82 Å
O ×2 at 0.3811 0.3138 0.1311; neighbours 1 S at 1.49 Å, 1 Mn at 1.92 Å
O ×2 at 0.1728 0.1393 0.3719; neighbours 1 S at 1.46 Å, 1 Mn at 2.00 Å
O ×2 at 0.2076 0.6016 0.3827; neighbours 1 S at 1.44 Å, 1 Mn at 2.15 Å
O ×2 at 0.8734 0.2345 0.0719; neighbours 1 S at 1.49 Å, 1 Mn at 1.91 Å
Volume 79.2 Å³ per formula unit, formation energy -1.504 eV/atom

### MnSO8
Space group P2_1/c (No. 14), 40 atoms in the conventional cell
Cell: a = 5.320 Å, b = 14.253 Å, c = 8.951 Å, β = 122.23 °
Mn ×4 at 0.3283 0.2711 0.3117; neighbours 5 O at 1.58–2.60 Å
S ×4 at 0.0134 0.5374 0.2332; neighbours 4 O at 1.41–1.62 Å
O ×4 at 0.9880 0.7777 0.3644; neighbours 1 Mn at 1.58 Å
O ×4 at 0.3443 0.3334 0.4631; neighbours 1 Mn at 1.58 Å
O ×4 at 0.7947 0.4646 0.1969; neighbours 1 S at 1.46 Å
O ×4 at 0.4004 0.1511 0.3838; neighbours 1 O at 1.45 Å, 1 Mn at 1.80 Å
O ×4 at 0.4122 0.7934 0.2193; neighbours 1 Mn at 1.58 Å
O ×4 at 0.8426 0.6229 0.0974; neighbours 1 O at 1.45 Å, 1 S at 1.62 Å, 1 Mn at 2.60 Å
O ×4 at 0.2405 0.5165 0.2014; neighbours 1 S at 1.41 Å
O ×4 at 0.0969 0.5688 0.4090; neighbours 1 S at 1.46 Å
Volume 143.5 Å³ per formula unit, formation energy -0.698 eV/atom

### MnSO6
Space group P2_1/c (No. 14), 32 atoms in the conventional cell
Cell: a = 6.031 Å, b = 7.758 Å, c = 9.503 Å, β = 124.88 °
Mn ×4 at 0.7275 0.7135 0.7956; neighbours 6 O at 1.57–2.22 Å
S ×4 at 0.1680 0.6405 0.7244; neighbours 4 O at 1.44–1.50 Å
O ×4 at 0.9486 0.6500 0.5452; neighbours 1 S at 1.44 Å, 1 Mn at 2.22 Å
O ×4 at 0.0810 0.7007 0.8351; neighbours 1 S at 1.49 Å, 1 Mn at 1.95 Å
O ×4 at 0.7194 0.9666 0.7232; neighbours 1 S at 1.46 Å, 1 Mn at 2.07 Å
O ×4 at 0.3916 0.7640 0.7706; neighbours 1 S at 1.50 Å, 1 Mn at 1.94 Å
O ×4 at 0.7782 0.5525 0.9113; neighbours 1 Mn at 1.57 Å
O ×4 at 0.5744 0.6510 0.6032; neighbours 1 Mn at 1.58 Å
Volume 91.2 Å³ per formula unit, formation energy -1.157 eV/atom

### Mn2S3O12
Space group P2_1/c (No. 14), 68 atoms in the conventional cell
Cell: a = 8.391 Å, b = 8.459 Å, c = 13.845 Å, β = 125.71 °
Mn ×4 at 0.3712 0.9706 0.6170; neighbours 6 O at 1.87–2.24 Å
Mn ×4 at 0.8683 0.0323 0.1171; neighbours 6 O at 1.90–2.14 Å
S ×4 at 0.5601 0.7561 0.0089; neighbours 4 O at 1.44–1.49 Å
S ×4 at 0.2639 0.6247 0.6533; neighbours 4 O at 1.44–1.48 Å
S ×4 at 0.9799 0.8771 0.3595; neighbours 4 O at 1.45–1.48 Å
O ×4 at 0.5987 0.1317 0.0554; neighbours 1 S at 1.44 Å, 1 Mn at 2.07 Å
O ×4 at 0.1361 0.1265 0.5940; neighbours 1 S at 1.45 Å, 1 Mn at 2.24 Å
O ×4 at 0.4278 0.3171 0.8923; neighbours 1 S at 1.45 Å, 1 Mn at 2.19 Å
O ×4 at 0.8552 0.4189 0.3070; neighbours 1 S at 1.44 Å, 1 Mn at 2.14 Å
O ×4 at 0.5267 0.6374 0.9198; neighbours 1 S at 1.48 Å, 1 Mn at 1.87 Å
O ×4 at 0.3075 0.7960 0.6757; neighbours 1 S at 1.48 Å, 1 Mn at 1.91 Å
O ×4 at 0.1583 0.5948 0.5256; neighbours 1 S at 1.47 Å, 1 Mn at 1.93 Å
O ×4 at 0.8940 0.9932 0.2624; neighbours 1 S at 1.47 Å, 1 Mn at 1.92 Å
O ×4 at 0.9841 0.7227 0.3107; neighbours 1 S at 1.48 Å, 1 Mn at 1.92 Å
O ×4 at 0.7513 0.8324 0.0524; neighbours 1 S at 1.49 Å, 1 Mn at 1.90 Å
O ×4 at 0.4492 0.5326 0.7166; neighbours 1 S at 1.48 Å, 1 Mn at 1.95 Å
O ×4 at 0.1861 0.9231 0.4513; neighbours 1 S at 1.48 Å, 1 Mn at 1.92 Å
Volume 199.5 Å³ per formula unit, formation energy -1.673 eV/atom

### MnSO3
Space group P2_1/c (No. 14), 40 atoms in the conventional cell
Cell: a = 5.408 Å, b = 12.155 Å, c = 8.179 Å, β = 100.72 °
Mn ×4 at 0.1704 0.9229 0.8812; neighbours 6 O at 2.15–2.33 Å
Mn ×4 at 0.3854 0.2448 0.3492; neighbours 6 O at 2.14–2.25 Å
S ×4 at 0.0188 0.6751 0.9833; neighbours 3 O at 1.53 Å
S ×4 at 0.4164 0.5217 0.7579; neighbours 3 O at 1.53–1.55 Å
O ×4 at 0.7675 0.2607 0.5009; neighbours 1 S at 1.54 Å, 2 Mn at 2.19–2.21 Å
O ×4 at 0.1694 0.9830 0.1320; neighbours 1 S at 1.53 Å, 2 Mn at 2.15–2.18 Å
O ×4 at 0.5956 0.9213 0.1574; neighbours 1 S at 1.55 Å, 2 Mn at 2.15–2.33 Å
O ×4 at 0.7785 0.7581 0.4175; neighbours 1 S at 1.54 Å, 2 Mn at 2.20–2.25 Å
O ×4 at 0.4727 0.9053 0.7352; neighbours 1 S at 1.53 Å, 2 Mn at 2.14–2.21 Å
O ×4 at 0.9735 0.8432 0.6610; neighbours 1 S at 1.53 Å, 2 Mn at 2.15–2.20 Å
Volume 66.0 Å³ per formula unit, formation energy -1.726 eV/atom

### SrMn5S6O24
Space group P-3 (No. 147), 108 atoms in the conventional cell
Cell: a = 14.368 Å, c = 7.487 Å
Sr ×2 at 0.6667 0.3333 0.5025; neighbours 12 O at 2.65–2.93 Å
Sr ×1 at 0.0000 0.0000 0.0000; neighbours 12 O at 2.70–2.89 Å
Mn ×6 at 0.0032 0.3493 0.4647; neighbours 6 O at 2.07–2.29 Å
Mn ×6 at 0.3214 0.0027 0.0486; neighbours 6 O at 2.07–2.30 Å
Mn ×2 at 0.6667 0.3333 0.0041; neighbours 6 O at 2.20 Å
Mn ×1 at 0.0000 0.0000 0.5000; neighbours 6 O at 2.18 Å
S ×6 at 0.7742 0.9037 0.2548; neighbours 4 O at 1.45–1.48 Å
S ×6 at 0.4427 0.2350 0.2473; neighbours 4 O at 1.45–1.49 Å
S ×6 at 0.5708 0.4606 0.7611; neighbours 4 O at 1.45–1.48 Å
O ×6 at 0.4299 0.9743 0.2404; neighbours 1 S at 1.48 Å, 2 Mn at 2.18–2.30 Å
O ×6 at 0.2407 0.3603 0.7335; neighbours 1 S at 1.49 Å, 2 Mn at 2.20–2.24 Å
O ×6 at 0.4148 0.2805 0.0979; neighbours 1 S at 1.45 Å, 1 Mn at 2.07 Å
O ×6 at 0.4973 0.1133 0.5822; neighbours 1 S at 1.48 Å, 1 Mn at 2.16 Å, 1 Sr at 2.93 Å
O ×6 at 0.2504 0.0346 0.6196; neighbours 1 S at 1.45 Å, 1 Mn at 2.07 Å
O ×6 at 0.4214 0.6363 0.2073; neighbours 1 S at 1.47 Å, 1 Mn at 2.20 Å, 1 Sr at 2.66 Å
O ×6 at 0.2435 0.6957 0.7854; neighbours 1 S at 1.47 Å, 1 Mn at 2.21 Å, 1 Sr at 2.65 Å
O ×6 at 0.8412 0.5492 0.4155; neighbours 1 S at 1.48 Å, 1 Mn at 2.16 Å, 1 Sr at 2.92 Å
O ×6 at 0.9143 0.0351 0.7045; neighbours 1 S at 1.47 Å, 1 Mn at 2.18 Å, 1 Sr at 2.70 Å
O ×6 at 0.0894 0.6291 0.1014; neighbours 1 S at 1.45 Å, 1 Mn at 2.07 Å
O ×6 at 0.9438 0.1635 0.9292; neighbours 1 S at 1.48 Å, 1 Mn at 2.16 Å, 1 Sr at 2.89 Å
O ×6 at 0.0972 0.3089 0.2615; neighbours 1 S at 1.48 Å, 2 Mn at 2.20–2.29 Å
Volume 446.2 Å³ per formula unit, formation energy -1.996 eV/atom